Crystal structures (computed, from a machine-learned potential, ±0.03 eV per atom)

### NaLi2PO4
Space group Pnma (No. 62), 32 atoms in the conventional cell
Cell: a = 9.927 Å, b = 6.831 Å, c = 4.885 Å
Na ×4; neighbours 6 O at 2.25–2.77 Å
Li ×8; neighbours 4 O at 1.93–1.98 Å
P ×4; neighbours 4 O at 1.53 Å
O ×4; neighbours 1 P at 1.55 Å, 2 Li at 1.98 Å, 2 Na at 2.49–2.51 Å
O ×8; neighbours 1 P at 1.53 Å, 2 Li at 1.93 Å, 1 Na at 2.25 Å
O ×4; neighbours 1 P at 1.55 Å, 2 Li at 1.96 Å, 2 Na at 2.37–2.77 Å
Volume 82.8 Å³ per formula unit, formation energy -21.17 eV per formula unit

### Na3LiP2O7
Space group C222_1 (No. 20), 52 atoms in the conventional cell
Cell: a = 5.464 Å, b = 9.085 Å, c = 12.156 Å
Na ×4; neighbours 6 O at 2.33–2.85 Å
Na ×8; neighbours 7 O at 2.33–2.95 Å
Li ×4; neighbours 4 O at 1.93–1.95 Å
P ×8; neighbours 4 O at 1.51–1.62 Å
O ×8; neighbours 1 P at 1.52 Å, 1 Li at 1.93 Å, 3 Na at 2.33–2.84 Å
O ×8; neighbours 1 P at 1.51 Å, 3 Na at 2.33–2.40 Å
O ×8; neighbours 1 P at 1.52 Å, 1 Li at 1.95 Å, 3 Na at 2.34–2.85 Å
O ×4; neighbours 2 P at 1.62 Å, 2 Na at 2.95 Å
Volume 150.9 Å³ per formula unit, formation energy -33.55 eV per formula unit

### Na5LiP2O8
Space group Pnma (No. 62), 128 atoms in the conventional cell
Cell: a = 10.093 Å, b = 14.595 Å, c = 10.082 Å
Na ×8; neighbours 6 O at 2.30–2.44 Å
Na ×8; neighbours 6 O at 2.27–2.74 Å
Na ×4; neighbours 7 O at 2.28–2.69 Å
Na ×8; neighbours 7 O at 2.25–2.73 Å
Na ×8; neighbours 6 O at 2.31–3.03 Å
Na ×4; neighbours 5 O at 2.27–2.75 Å
Li ×8; neighbours 4 O at 1.89–1.93 Å
P ×4; neighbours 4 O at 1.54 Å
P ×8; neighbours 4 O at 1.53 Å
P ×4; neighbours 4 O at 1.54 Å
O ×8; neighbours 1 P at 1.53 Å, 4 Na at 2.25–2.43 Å
O ×8; neighbours 1 P at 1.54 Å, 1 Li at 1.91 Å, 3 Na at 2.45–2.71 Å
O ×8; neighbours 1 P at 1.55 Å, 5 Na at 2.31–2.56 Å
O ×4; neighbours 1 P at 1.54 Å, 5 Na at 2.27–2.74 Å
O ×8; neighbours 1 P at 1.54 Å, 1 Li at 1.89 Å, 4 Na at 2.39–3.03 Å
O ×8; neighbours 1 P at 1.54 Å, 4 Na at 2.27–2.58 Å
O ×4; neighbours 1 P at 1.55 Å, 5 Na at 2.28–2.56 Å
O ×4; neighbours 1 P at 1.55 Å, 2 Li at 1.92 Å, 2 Na at 2.33–2.69 Å
O ×8; neighbours 1 P at 1.54 Å, 1 Li at 1.93 Å, 3 Na at 2.33–2.75 Å
O ×4; neighbours 1 P at 1.55 Å, 4 Na at 2.31–2.42 Å
Volume 185.6 Å³ per formula unit, formation energy -40.46 eV per formula unit

### Na2LiVPO6
Space group P2_1/c (No. 14), 44 atoms in the conventional cell
Cell: a = 5.884 Å, b = 12.238 Å, c = 7.832 Å, β = 112.92 °
Na ×4; neighbours 6 O at 2.28–2.80 Å
Na ×4; neighbours 6 O at 2.34–2.63 Å
Li ×4; neighbours 4 O at 1.89–2.04 Å
V ×4; neighbours 5 O at 1.69–2.35 Å
P ×4; neighbours 4 O at 1.52–1.56 Å
O ×4; neighbours 1 V at 1.69 Å, 3 Na at 2.28–2.39 Å
O ×4; neighbours 1 V at 1.69 Å, 1 Li at 1.89 Å, 1 Na at 2.29 Å
O ×4; neighbours 1 P at 1.54 Å, 1 Li at 1.99 Å, 1 V at 2.35 Å, 2 Na at 2.63–2.67 Å
O ×4; neighbours 1 P at 1.56 Å, 1 V at 1.99 Å, 2 Na at 2.36 Å
O ×4; neighbours 1 P at 1.54 Å, 1 V at 2.02 Å, 1 Li at 2.04 Å, 1 Na at 2.46 Å
O ×4; neighbours 1 P at 1.52 Å, 1 Li at 1.99 Å, 3 Na at 2.38–2.80 Å
Volume 129.8 Å³ per formula unit, formation energy -27.05 eV per formula unit